Crystal structures (calculated, machine-learned potential, ±3 kJ/mol per atom)

TlAlFe2F2
Space group R-3m (No. 166), 18 atoms in the conventional cell
Cell: a = 4.634 Å, c = 13.203 Å
Al ×3; neighbours 2 F at 2.01 Å
Tl ×3; neighbours 2 Fe at 2.58 Å, 6 F at 2.68 Å
Fe ×6; neighbours 1 F at 2.01 Å, 1 Tl at 2.58 Å
F ×6; neighbours 1 Fe at 2.01 Å, 1 Al at 2.01 Å, 3 Tl at 2.68 Å
Volume 81.8 Å³ per formula unit, formation energy -523 kJ/mol

---

EuN3O14
Space group P-1 (No. 2), 36 atoms in the conventional cell
Cell: a = 5.947 Å, b = 8.598 Å, c = 10.844 Å, α = 68.95 °, β = 84.28 °, γ = 88.50 °
Eu ×2; neighbours 9 O at 2.38–2.57 Å
N ×2; neighbours 3 O at 1.20–1.29 Å
N ×2; neighbours 3 O at 1.19–1.31 Å
N ×2; neighbours 3 O at 1.20–1.31 Å
O ×2; neighbours 1 N at 1.28 Å, 1 Eu at 2.38 Å
O ×2; neighbours 1 N at 1.29 Å, 1 Eu at 2.38 Å
O ×2; neighbours 1 N at 1.20 Å
O ×2; neighbours 1 N at 1.25 Å, 1 Eu at 2.48 Å
O ×2; neighbours 1 N at 1.31 Å, 2 Eu at 2.40–2.43 Å
O ×2; neighbours 1 N at 1.19 Å
O ×2; neighbours 1 N at 1.25 Å, 1 Eu at 2.48 Å
O ×2; neighbours 1 N at 1.31 Å, 2 Eu at 2.43 Å
O ×2; neighbours 1 N at 1.20 Å
O ×2; neighbours 1 O at 1.21 Å
O ×2; neighbours 1 O at 1.30 Å, 1 Eu at 2.57 Å
O ×2; neighbours 1 O at 1.21 Å
O ×2; neighbours 1 O at 1.24 Å
O ×2; neighbours 2 O at 1.24–1.30 Å
Volume 257.4 Å³ per formula unit, formation energy -1005 kJ/mol

---

MoSi2O6
Space group Pbca (No. 61), 72 atoms in the conventional cell
Cell: a = 5.312 Å, b = 18.041 Å, c = 8.982 Å
Si ×8; neighbours 4 O at 1.58–1.68 Å
Si ×8; neighbours 4 O at 1.60–1.65 Å
Mo ×8; neighbours 6 O at 1.91–2.16 Å
O ×8; neighbours 1 Si at 1.58 Å, 1 Mo at 1.96 Å
O ×8; neighbours 1 Si at 1.61 Å, 1 Mo at 1.91 Å
O ×8; neighbours 1 Si at 1.65 Å, 2 Mo at 2.04–2.14 Å
O ×8; neighbours 2 Si at 1.60 Å
O ×8; neighbours 1 Si at 1.68 Å, 2 Mo at 1.99–2.16 Å
O ×8; neighbours 2 Si at 1.61 Å
Volume 107.6 Å³ per formula unit, formation energy -2288 kJ/mol

---

Fe2Mo3O12
Space group P-1 (No. 2), 34 atoms in the conventional cell
Cell: a = 6.643 Å, b = 8.426 Å, c = 10.258 Å, α = 107.02 °, β = 100.25 °, γ = 110.41 °
Fe ×2; neighbours 6 O at 1.93–2.05 Å
Fe ×2; neighbours 6 O at 1.94–2.04 Å
Mo ×2; neighbours 6 O at 1.67–2.58 Å
Mo ×2; neighbours 5 O at 1.75–2.48 Å
Mo ×2; neighbours 4 O at 1.71–1.84 Å
O ×2; neighbours 1 Mo at 1.85 Å, 2 Fe at 1.99–2.03 Å
O ×2; neighbours 2 Mo at 1.84–2.47 Å, 1 Fe at 1.97 Å
O ×2; neighbours 1 Mo at 1.77 Å, 1 Fe at 1.94 Å
O ×2; neighbours 2 Mo at 1.81–2.58 Å, 1 Fe at 1.95 Å
O ×2; neighbours 1 Mo at 1.77 Å, 1 Fe at 2.04 Å
O ×2; neighbours 1 Mo at 1.76 Å, 1 Fe at 1.93 Å
O ×2; neighbours 1 Mo at 1.75 Å, 1 Fe at 2.02 Å
O ×2; neighbours 1 Mo at 1.76 Å, 1 Fe at 1.97 Å
O ×2; neighbours 1 Mo at 1.88 Å, 2 Fe at 2.02–2.05 Å
O ×2; neighbours 1 Mo at 1.77 Å, 1 Fe at 1.99 Å
O ×2; neighbours 2 Mo at 1.71–2.48 Å
O ×2; neighbours 1 Mo at 1.67 Å
Volume 244.4 Å³ per formula unit, formation energy -3030 kJ/mol

---

Na2OsO4
Space group Cm (No. 8), 42 atoms in the conventional cell
Cell: a = 9.447 Å, b = 16.354 Å, c = 3.163 Å, β = 90.14 °
Na ×2; neighbours 6 O at 2.35–2.49 Å
Na ×4; neighbours 9 O at 2.45–2.76 Å
Na ×4; neighbours 7 O at 2.23–2.51 Å
Na ×2; neighbours 7 O at 2.23–2.51 Å
Os ×4; neighbours 6 O at 1.77–2.12 Å
Os ×2; neighbours 6 O at 1.77–2.12 Å
O ×4; neighbours 2 Os at 1.98–2.12 Å, 4 Na at 2.37–2.51 Å
O ×2; neighbours 2 Os at 1.97–2.12 Å, 4 Na at 2.35–2.51 Å
O ×4; neighbours 2 Os at 1.93–2.07 Å, 3 Na at 2.23–2.76 Å
O ×2; neighbours 2 Os at 1.93–2.07 Å, 3 Na at 2.23–2.75 Å
O ×4; neighbours 1 Os at 1.77 Å, 4 Na at 2.37–2.51 Å
O ×4; neighbours 1 Os at 1.77 Å, 4 Na at 2.38–2.50 Å
O ×4; neighbours 1 Os at 1.77 Å, 4 Na at 2.37–2.50 Å
Volume 81.5 Å³ per formula unit, formation energy -997 kJ/mol

---

TmBi2BrO4
Space group P4/mmm (No. 123), 8 atoms in the conventional cell
Cell: a = 3.838 Å, c = 9.067 Å
Tm ×1; neighbours 8 O at 2.35 Å
Bi ×2; neighbours 4 O at 2.22 Å, 4 Br at 3.41 Å
Br ×1; neighbours 8 Bi at 3.41 Å
O ×4; neighbours 2 Bi at 2.22 Å, 2 Tm at 2.35 Å
Volume 133.5 Å³ per formula unit, formation energy -1650 kJ/mol
Same arrangement of atoms: PrBi2BrO4, TbBi2IO4, YbBi2BrO4, SmBi2IO4